Crystal structure (computed, from a machine-learned potential, ±0.7 kcal/mol per atom)

### Li2CuO2
Space group I4/mmm (No. 139), 10 atoms in the conventional cell
Cell: a = 3.941 Å, c = 7.098 Å
Li ×4 at 0.5000 0.0000 0.7500; neighbours 2 O at 1.77 Å
Cu ×2 at 0.5000 0.5000 0.5000; neighbours 4 O at 1.97 Å
O ×4 at 0.0000 0.5000 0.0000; neighbours 2 Li at 1.77 Å, 2 Cu at 1.97 Å
Volume 55.1 Å³ per formula unit, formation energy -119 kcal/mol